## Crystal structures (calculated, ±5 kJ/mol per atom)

MgCo2Fe3SbP6O24
Space group R3 (No. 146), 111 atoms in the conventional cell
Cell: a = 8.575 Å, c = 21.076 Å
Mg ×3 at 0.3333 0.6667 0.9166
Fe ×3 at 0.6667 0.3333 0.7056
Fe ×3 at 0.3333 0.6667 0.7951
Fe ×3 at 0.6667 0.3333 0.9809
Co ×3 at 0.0000 0.0000 0.9993
Co ×3 at 0.6667 0.3333 0.8389
Sb ×3 at 0.0000 0.0000 0.8534
P ×9 at 0.7097 0.0036 0.7487
P ×9 at 0.0313 0.3680 0.9155
O ×9 at 0.9522 0.7893 0.6940
O ×9 at 0.5300 0.8354 0.7330
O ×9 at 0.7898 0.9612 0.8090
O ×9 at 0.6854 0.1612 0.7684
O ×9 at 0.1372 0.4779 0.8585
O ×9 at 0.0097 0.1730 0.9186
O ×9 at 0.8402 0.3356 0.9125
O ×9 at 0.5342 0.6797 0.9729
Volume 447.4 Å³ per formula unit, formation energy −7715 kJ/mol
Same arrangement of atoms: MgNi2Fe3SbP6O24, MgNiCr2Fe3P6O24

Er2CuSb3
Space group P3m1 (No. 156), 6 atoms in the conventional cell
Cell: a = 4.130 Å, c = 11.064 Å
Er ×1 at 0.6667 0.3333 0.8456
Er ×1 at 0.0000 0.0000 0.1771
Cu ×1 at 0.0000 0.0000 0.4419
Sb ×1 at 0.6667 0.3333 0.3561
Sb ×1 at 0.0000 0.0000 0.6675
Sb ×1 at 0.3333 0.6667 0.0118
Volume 163.5 Å³ per formula unit, formation energy −385 kJ/mol

BaRh2P2
Space group I4/mmm (No. 139), 10 atoms in the conventional cell
Cell: a = 3.914 Å, c = 12.562 Å
Ba ×2 at 0.5000 0.5000 0.5000
P ×4 at 0.0000 0.0000 0.6471
Rh ×4 at 0.5000 0.0000 0.7500
Volume 96.2 Å³ per formula unit, formation energy −480 kJ/mol
Same arrangement of atoms: BaMn2P2, KFe2P2

AgLa3SiSe7
Space group P6_3 (No. 173), 24 atoms in the conventional cell
Cell: a = 10.772 Å, c = 6.037 Å
La ×6 at 0.3578 0.2331 0.2409
Si ×2 at 0.6667 0.3333 0.8285
Ag ×2 at 0.0000 0.0000 0.6940
Se ×6 at 0.1107 0.5879 0.4746
Se ×6 at 0.2678 0.1755 0.7291
Se ×2 at 0.6667 0.3333 0.4572
Volume 303.3 Å³ per formula unit, formation energy −1929 kJ/mol
Same arrangement of atoms: CuDy3SiS7, CuPr3SiS7, CuHo3SiSe7, CuGd3GeSe7

FeNiAl5
Space group Amm2 (No. 38), 56 atoms in the conventional cell
Cell: a = 7.642 Å, b = 7.646 Å, c = 13.358 Å
Al ×8 at 0.1919 0.7966 0.5961
Al ×4 at 0.1867 0.0000 0.8081
Al ×8 at 0.3006 0.7031 0.9008
Al ×4 at 0.3071 0.5000 0.6961
Al ×4 at 0.2484 0.0000 0.9997
Al ×4 at 0.0000 0.2922 0.7643
Al ×2 at 0.0000 0.5000 0.9683
Al ×4 at 0.5000 0.2060 0.7359
Al ×2 at 0.5000 0.0000 0.5286
Fe ×2 at 0.0000 0.0000 0.6683
Fe ×2 at 0.5000 0.5000 0.8345
Fe ×4 at 0.0000 0.8095 0.9373
Ni ×2 at 0.0000 0.5000 0.6268
Ni ×4 at 0.5000 0.6864 0.5654
Ni ×2 at 0.5000 0.0000 0.8721
Volume 97.6 Å³ per formula unit, formation energy −232 kJ/mol

Rb3CdN3O6
Space group P1 (No. 1), 13 atoms in the conventional cell
Cell: a = 4.321 Å, b = 7.760 Å, c = 8.025 Å, α = 111.97 °, β = 94.73 °, γ = 100.28 °
Rb ×1 at 0.3366 0.7884 0.2454
Rb ×1 at 0.0012 0.2329 0.2929
Rb ×1 at 0.3660 0.9802 0.8413
Cd ×1 at 0.7477 0.6090 0.8475
N ×1 at 0.6668 0.5484 0.4689
N ×1 at 0.1025 0.3383 0.8937
N ×1 at 0.8176 0.7178 0.5779
O ×1 at 0.5850 0.4895 0.2956
O ×1 at 0.8389 0.8788 0.0423
O ×1 at 0.8234 0.3274 0.9223
O ×1 at 0.5952 0.4232 0.5458
O ×1 at 0.2063 0.4753 0.8482
O ×1 at 0.8890 0.8416 0.5037
Volume 242.3 Å³ per formula unit, formation energy −997 kJ/mol

MgGd2V2O8
Space group C2 (No. 5), 26 atoms in the conventional cell
Cell: a = 6.432 Å, b = 10.245 Å, c = 6.192 Å, β = 121.28 °
Gd ×2 at 0.0000 0.1292 0.5000
Gd ×2 at 0.0000 0.8482 0.0000
Mg ×2 at 0.0000 0.1421 0.0000
V ×2 at 0.0000 0.4041 0.0000
V ×2 at 0.0000 0.6192 0.5000
O ×4 at 0.2820 0.4776 0.1756
O ×4 at 0.2814 0.5362 0.7112
O ×4 at 0.0937 0.7048 0.3173
O ×4 at 0.0852 0.2778 0.8380
Volume 174.4 Å³ per formula unit, formation energy −3815 kJ/mol

Cs
Space group I4/mmm (No. 139), 2 atoms in the conventional cell
Cell: a = 5.590 Å, c = 7.091 Å
Cs ×2 at 0.0000 0.0000 0.5000
Volume 110.8 Å³ per formula unit, formation energy 0 kJ/mol